Crystal structures of MgCr2Fe2O6 (computed, from a machine-learned potential, ±7 kJ/mol)

A) P-1, 110.0 Å³ per formula unit, relative energy 11.0 kJ/mol
   Mg: 6 O at 2.02 Å
   Cr: 6 O at 1.97–2.06 Å, 1 Fe at 2.64 Å
   Fe: 6 O at 2.02–2.34 Å, 1 Cr at 2.64 Å
   O: 2 Cr at 1.97–2.02 Å, 1 Mg at 2.02 Å, 2 Fe at 2.12–2.24 Å
   O: 2 Cr at 1.99–2.05 Å, 1 Mg at 2.03 Å, 2 Fe at 2.09–2.17 Å
   O: 2 Cr at 1.98–2.06 Å, 2 Fe at 2.02–2.34 Å, 1 Mg at 2.03 Å
B) R3, 109.3 Å³ per formula unit, relative energy 15.2 kJ/mol
   Mg: 6 O at 1.99–2.30 Å
   Cr: 6 O at 2.00–2.05 Å
   Cr: 6 O at 1.98–2.07 Å, 1 Fe at 2.49 Å
   Fe: 6 O at 2.05–2.24 Å, 1 Fe at 2.43 Å
   Fe: 6 O at 2.07 Å, 1 Fe at 2.43 Å, 1 Cr at 2.49 Å
   O: 2 Cr at 1.98–2.05 Å, 1 Mg at 1.99 Å, 2 Fe at 2.07–2.24 Å
   O: 2 Cr at 2.00–2.07 Å, 2 Fe at 2.05–2.07 Å, 1 Mg at 2.30 Å
C) P-1, 109.1 Å³ per formula unit, relative energy 0.0 kJ/mol
   Mg: 6 O at 2.02 Å
   Cr: 6 O at 1.96–2.06 Å
   Fe: 6 O at 2.02–2.38 Å
   O: 2 Cr at 1.97–2.05 Å, 1 Mg at 2.03 Å, 2 Fe at 2.04–2.33 Å
   O: 2 Cr at 1.96–2.05 Å, 1 Mg at 2.02 Å, 2 Fe at 2.02–2.38 Å
   O: 2 Cr at 1.97–2.06 Å, 2 Fe at 2.02–2.34 Å, 1 Mg at 2.04 Å


Crystal structures of Li4Cr3FeO8 (±10 kJ/mol)

A) P2/m, 139.3 Å³ per formula unit, relative energy 0.6 kJ/mol; a = 5.027 Å, b = 5.804 Å, c = 5.060 Å, β = 109.3 °
   Li: 6 O at 2.10–2.13 Å
   Cr: 6 O at 1.99 Å
   Fe: 6 O at 2.01 Å
   O: 2 to 3 Cr at 1.99 Å, 0 to 1 Fe at 2.01 Å, 3 Li at 2.10–2.13 Å

B) C2/m, 139.3 Å³ per formula unit, relative energy 0.7 kJ/mol; a = 10.123 Å, b = 5.804 Å, c = 5.026 Å, β = 109.3 °
   Li: 6 O at 2.10–2.14 Å
   Cr: 6 O at 1.99 Å
   Fe: 6 O at 2.01 Å
   O: 2 to 3 Cr at 1.99 Å, 0 to 1 Fe at 2.01 Å, 3 Li at 2.10–2.14 Å

C) R-3m, 139.3 Å³ per formula unit, relative energy 1.3 kJ/mol; a = 5.805 Å, c = 14.325 Å
   Li: 6 O at 2.11–2.13 Å
   Cr: 6 O at 1.99 Å
   Fe: 6 O at 2.01 Å
   O: 2 to 3 Cr at 1.99 Å, 3 Li at 2.11–2.13 Å, 0 to 1 Fe at 2.01 Å

D) P-1, 139.3 Å³ per formula unit, relative energy 0.0 kJ/mol; a = 5.060 Å, b = 7.678 Å, c = 7.678 Å, α = 81.8 °, β = 83.8 °, γ = 71.0 °
   Li: 6 O at 2.09–2.14 Å
   Cr: 6 O at 1.99 Å
   Fe: 6 O at 2.01 Å
   O: 1 to 3 Cr at 1.99 Å, 0 to 2 Fe at 2.01 Å, 3 Li at 2.09–2.14 Å


Relaxed crystal structures (±0.03 eV/atom)

### Li2Cr3FeO8
Space group P-1 (No. 2), 28 atoms in the conventional cell
Cell: a = 5.108 Å, b = 7.532 Å, c = 7.690 Å, α = 96.08 °, β = 93.49 °, γ = 108.66 °
Li ×2 at 0.6214 0.6259 0.8706; neighbours 6 O at 1.98–2.24 Å
Li ×2 at 0.1400 0.1305 0.3850; neighbours 6 O at 2.05–2.23 Å
Cr ×2 at 0.1592 0.6947 0.0688; neighbours 6 O at 1.81–2.01 Å
Cr ×2 at 0.3233 0.8067 0.4358; neighbours 6 O at 1.95–1.98 Å
Cr ×2 at 0.0816 0.5585 0.6844; neighbours 6 O at 1.84–1.98 Å
Fe ×2 at 0.3928 0.9529 0.8172; neighbours 6 O at 1.92–2.13 Å
O ×2 at 0.0293 0.7639 0.8415; neighbours 2 Cr at 1.96–2.01 Å, 1 Fe at 1.98 Å, 2 Li at 2.05–2.23 Å
O ×2 at 0.9489 0.6503 0.4797; neighbours 3 Cr at 1.87–1.97 Å, 1 Li at 2.05 Å
O ×2 at 0.1964 0.8985 0.2269; neighbours 2 Cr at 1.81–1.97 Å, 1 Fe at 2.11 Å, 1 Li at 2.13 Å
O ×2 at 0.2982 0.0256 0.5903; neighbours 1 Fe at 1.96 Å, 2 Cr at 1.97 Å, 2 Li at 2.07–2.20 Å
O ×2 at 0.4759 0.1724 0.9901; neighbours 1 Cr at 1.92 Å, 2 Fe at 1.92–2.03 Å, 1 Li at 1.98 Å
O ×2 at 0.5707 0.2830 0.3467; neighbours 2 Cr at 1.84–1.98 Å, 1 Fe at 2.13 Å, 2 Li at 2.17–2.19 Å
O ×2 at 0.7162 0.4117 0.7368; neighbours 3 Cr at 1.93–1.95 Å, 1 Li at 2.03 Å
O ×2 at 0.8068 0.5230 0.0938; neighbours 3 Cr at 1.89–2.01 Å, 2 Li at 2.16–2.24 Å
Volume 138.6 Å³ per formula unit, formation energy -2.048 eV/atom

### LiCr3Fe2O8
Space group R3m (No. 160), 42 atoms in the conventional cell
Cell: a = 5.845 Å, c = 14.350 Å
Li ×3 at 0.0000 0.0000 0.2496; neighbours 4 O at 1.94–1.97 Å
Cr ×9 at 0.4964 0.5036 0.1261; neighbours 6 O at 1.95–2.03 Å
Fe ×3 at 0.0000 0.0000 0.0013; neighbours 4 O at 1.89–1.92 Å
Fe ×3 at 0.3333 0.6667 0.2876; neighbours 6 O at 1.97–2.06 Å
O ×9 at 0.6393 0.8197 0.2031; neighbours 1 Li at 1.94 Å, 2 Cr at 1.95 Å, 1 Fe at 1.97 Å
O ×3 at 0.3333 0.6667 0.0538; neighbours 3 Cr at 1.95 Å, 1 Li at 1.97 Å
O ×3 at 0.6667 0.3333 0.2011; neighbours 1 Fe at 1.92 Å, 3 Cr at 2.03 Å
O ×9 at 0.8235 0.1765 0.0452; neighbours 2 Fe at 1.89–2.06 Å, 2 Cr at 2.03 Å
Volume 141.5 Å³ per formula unit, formation energy -2.146 eV/atom

### Li2CrFeO4
Space group C2/c (No. 15), 32 atoms in the conventional cell
Cell: a = 10.141 Å, b = 5.826 Å, c = 5.044 Å, β = 109.33 °
Li ×8 at 0.7494 0.3749 0.2469; neighbours 6 O at 2.10–2.15 Å
Cr ×4 at 0.0000 0.1243 0.2500; neighbours 6 O at 1.99 Å
Fe ×4 at 0.5000 0.1257 0.2500; neighbours 6 O at 2.02 Å
O ×8 at 0.6147 0.8719 0.4906; neighbours 1 Cr at 1.99 Å, 2 Fe at 2.02 Å, 3 Li at 2.10–2.15 Å
O ×8 at 0.6136 0.3779 0.4947; neighbours 2 Cr at 1.99 Å, 1 Fe at 2.02 Å, 3 Li at 2.10–2.14 Å
Volume 70.3 Å³ per formula unit, formation energy -2.185 eV/atom


Crystal structures of Mg6CrFe (±1.2 kcal/mol)

1) P-6m2, 156.5 Å³ per formula unit, energy above the lowest 0.0 kcal/mol; a = 6.080 Å, c = 4.886 Å
   Mg (0.504, 0.007, 0.500): 8 Mg at 2.97–3.11 Å, 2 Cr at 2.99 Å, 2 Fe at 3.04 Å
   Mg (0.160, 0.320, 0.000): 8 Mg at 2.92–3.16 Å, 2 Fe at 2.97 Å, 2 Cr at 3.04 Å
   Cr (0.667, 0.333, 0.000): 12 Mg at 2.99–3.04 Å
   Fe (0.000, 0.000, 0.500): 12 Mg at 2.97–3.04 Å
2) Amm2, 157.2 Å³ per formula unit, energy above the lowest 4.8 kcal/mol; a = 4.877 Å, b = 6.095 Å, c = 10.579 Å
   Mg (0.000, 0.250, 0.082): 8 Mg at 3.03–3.05 Å, 2 Cr at 3.04–3.06 Å, 2 Fe at 3.05 Å
   Mg (0.500, 0.746, 0.412): 8 Mg at 2.93–3.18 Å, 2 Fe at 2.99 Å, 2 Cr at 3.01 Å
   Mg (0.500, 0.500, 0.175): 10 Mg at 2.93–3.18 Å, 2 Fe at 2.95 Å
   Mg (0.500, 0.000, 0.172): 2 Cr at 2.97 Å, 10 Mg at 2.97–3.13 Å
   Cr (0.000, 0.000, 0.333): 10 Mg at 2.97–3.06 Å, 2 Fe at 3.05 Å
   Fe (0.000, 0.500, 0.332): 10 Mg at 2.95–3.06 Å, 2 Cr at 3.05 Å


Crystal structures of Cr7FeO12 (±3 kcal/mol)

1) P1, 224.8 Å³ per formula unit, relative energy 27.5 kcal/mol; a = 9.011 Å, b = 9.912 Å, c = 10.188 Å, α = 88.9 °, β = 82.8 °, γ = 85.0 °
   Cr: 4 to 6 O at 1.67–2.44 Å, 0 to 1 Cr at 2.60 Å
   Fe: 4 to 5 O at 1.84–2.31 Å
   O: 1 to 4 Cr at 1.67–2.44 Å, 0 to 2 Fe at 1.84–2.31 Å
2) P1, 212.2 Å³ per formula unit, relative energy 26.2 kcal/mol; a = 8.885 Å, b = 9.696 Å, c = 9.895 Å, α = 90.9 °, β = 91.9 °, γ = 94.8 °
   Cr: 4 to 6 O at 1.75–2.48 Å, 0 to 1 Fe at 2.63 Å, 0 to 1 Cr at 2.59 Å
   Fe: 5 to 6 O at 1.81–2.48 Å, 0 to 1 Cr at 2.63 Å
   O: 2 to 4 Cr at 1.75–2.48 Å, 0 to 2 Fe at 1.81–2.48 Å
3) P1, 220.5 Å³ per formula unit, relative energy 61.1 kcal/mol; a = 9.109 Å, b = 9.436 Å, c = 10.365 Å, α = 94.2 °, β = 96.7 °, γ = 91.4 °
   Cr: 4 to 6 O at 1.65–2.48 Å, 0 to 2 Cr at 2.56–2.60 Å, 0 to 1 Fe at 2.55 Å
   Fe: 4 to 6 O at 1.83–2.24 Å, 0 to 1 Cr at 2.55 Å
   O: 1 to 5 Cr at 1.65–2.48 Å, 0 to 2 Fe at 1.83–2.24 Å
4) P1, 206.3 Å³ per formula unit, relative energy 0.0 kcal/mol; a = 8.468 Å, b = 9.789 Å, c = 10.344 Å, α = 91.1 °, β = 105.2 °, γ = 93.7 °
   Cr: 5 to 6 O at 1.74–2.42 Å, 0 to 1 Cr at 2.56–2.61 Å, 0 to 1 Fe at 2.57–2.64 Å
   Fe: 5 to 6 O at 1.85–2.57 Å, 0 to 2 Cr at 2.57–2.64 Å
   O: 2 to 5 Cr at 1.74–2.42 Å, 0 to 1 Fe at 1.85–2.57 Å


Crystal structures of Cr3FeO6 (±6 kJ/mol)

1) P1, 106.3 Å³ per formula unit, energy above the lowest 0.0 kJ/mol; a = 8.775 Å, b = 9.762 Å, c = 10.271 Å, α = 81.1 °, β = 79.8 °, γ = 82.1 °
   Cr: 4 to 6 O at 1.65–2.42 Å, 0 to 1 Cr at 2.44–2.60 Å, 0 to 1 Fe at 2.51 Å
   Fe: 4 to 6 O at 1.84–2.47 Å, 0 to 1 Cr at 2.51 Å
   O: 0 to 3 Fe at 1.84–2.47 Å, 1 to 4 Cr at 1.65–2.42 Å
2) P1, 110.6 Å³ per formula unit, energy above the lowest 62.2 kJ/mol; a = 8.698 Å, b = 9.855 Å, c = 10.421 Å, α = 85.7 °, β = 83.5 °, γ = 88.0 °
   Cr: 5 to 6 O at 1.74–2.35 Å, 0 to 1 Fe at 2.42–2.57 Å, 0 to 2 Cr at 2.48–2.55 Å
   Fe: 4 to 5 O at 1.83–2.39 Å, 0 to 1 Cr at 2.42–2.57 Å
   O: 0 to 2 Fe at 1.83–2.39 Å, 1 to 5 Cr at 1.74–2.35 Å
3) P1, 109.1 Å³ per formula unit, energy above the lowest 34.9 kJ/mol; a = 9.029 Å, b = 9.696 Å, c = 10.074 Å, α = 82.3 °, β = 89.9 °, γ = 87.2 °
   Cr: 5 to 6 O at 1.67–2.56 Å, 0 to 1 Cr at 2.54–2.60 Å
   Fe: 3 to 6 O at 1.81–2.41 Å
   O: 1 to 4 Cr at 1.67–2.56 Å, 0 to 3 Fe at 1.81–2.41 Å
4) P1, 107.3 Å³ per formula unit, energy above the lowest 30.6 kJ/mol; a = 8.499 Å, b = 10.016 Å, c = 10.239 Å, α = 90.7 °, β = 94.9 °, γ = 98.5 °
   Cr: 4 to 6 O at 1.73–2.39 Å, 0 to 1 Fe at 2.59 Å, 0 to 2 Cr at 2.54–2.56 Å
   Fe: 5 to 6 O at 1.88–2.55 Å, 0 to 1 Cr at 2.59 Å
   O: 1 to 5 Cr at 1.73–2.39 Å, 0 to 3 Fe at 1.88–2.55 Å
5) P1, 110.5 Å³ per formula unit, energy above the lowest 71.2 kJ/mol; a = 8.889 Å, b = 10.035 Å, c = 10.107 Å, α = 82.1 °, β = 82.1 °, γ = 86.5 °
   Cr: 4 to 6 O at 1.63–2.50 Å, 0 to 1 Fe at 2.58–2.63 Å
   Fe: 4 to 6 O at 1.82–2.50 Å, 0 to 1 Cr at 2.58–2.63 Å
   O: 1 to 4 Cr at 1.63–2.50 Å, 0 to 2 Fe at 1.82–2.50 Å


Relaxed crystal structure (±0.05 eV per atom)

### CrH18O9F3
Space group R3 (No. 146), 93 atoms in the conventional cell
Cell: a = 10.715 Å, c = 8.184 Å
Cr ×3 at 0.0000 0.0000 0.0046; neighbours 6 O at 1.96 Å
H ×9 at 0.1550 0.2083 0.5163; neighbours 1 O at 0.98 Å
H ×9 at 0.9993 0.1865 0.5057; neighbours 1 O at 0.99 Å
H ×9 at 0.1872 0.1467 0.2445; neighbours 1 O at 0.99 Å
H ×9 at 0.8471 0.5906 0.4469; neighbours 1 O at 0.99 Å
H ×9 at 0.5892 0.7426 0.5512; neighbours 1 O at 0.99 Å
H ×9 at 0.1399 0.9607 0.7579; neighbours 1 O at 0.99 Å
O ×9 at 0.4859 0.6713 0.5340; neighbours 2 H at 0.99 Å, 1 Cr at 1.96 Å
O ×9 at 0.8155 0.4880 0.4705; neighbours 2 H at 0.99 Å, 1 Cr at 1.96 Å
O ×9 at 0.0902 0.2369 0.5682; neighbours 2 H at 0.98 Å
F ×9 at 0.2483 0.1525 0.4179
Volume 271.2 Å³ per formula unit, formation energy -42.16 eV per formula unit


Crystal structures of CrHO2 (±3 kJ/mol)

A) Pnma, 32.3 Å³ per formula unit, relative energy 0.0 kJ/mol
   Cr: 6 O at 1.94–2.04 Å
   H: 1 O at 1.00 Å
   O: 3 Cr at 1.94 Å
   O: 1 H at 1.00 Å, 3 Cr at 2.03 Å

B) R3m, 34.7 Å³ per formula unit, relative energy 4.4 kJ/mol
   Cr: 6 O at 1.96–2.01 Å
   H: 1 O at 1.02 Å
   O: 3 Cr at 1.96 Å
   O: 1 H at 1.02 Å, 3 Cr at 2.01 Å

C) Pmn2_1, 31.0 Å³ per formula unit, relative energy 0.3 kJ/mol
   Cr: 6 O at 1.95–2.05 Å
   H: 1 O at 1.02 Å
   O: 3 Cr at 1.95 Å
   O: 1 H at 1.02 Å, 3 Cr at 2.03–2.05 Å